Ba3Pm polymorphs (calculated, ±3 kJ/mol)

A) I4/mmm, 206.6 Å³ per formula unit, energy above the lowest 4.1 kJ/mol
   Ba: 4 Pm at 4.17 Å, 8 Ba at 4.17–4.20 Å
   Ba: 8 Ba at 4.17 Å, 4 Pm at 4.20 Å
   Pm: 12 Ba at 4.17–4.20 Å
B) P6_3/mmc, 207.6 Å³ per formula unit, energy above the lowest 0.0 kJ/mol
   Ba: 8 Ba at 4.09–4.33 Å, 4 Pm at 4.13–4.21 Å
   Pm: 12 Ba at 4.13–4.21 Å
C) Pm-3m, 207.6 Å³ per formula unit, energy above the lowest 5.9 kJ/mol
   Ba: 4 Pm at 4.19 Å, 8 Ba at 4.19 Å
   Pm: 12 Ba at 4.19 Å

---

Lowest-energy products of mixtures of solids, 0 K

PmBr3 + PbBr2: no products of lower energy found

11 EuCl3 + 5 Dy ⟶ Dy5Cl11 + 11 EuCl2
Formation energies (kJ/mol): EuCl3 -928.4; Dy 0.0; Dy5Cl11 -3804.9; EuCl2 -825.5.
ΔE = 1×(-3804.9) + 11×(-825.5) − 11×(-928.4) − 5×(0.0) ≈ -2673 ± 80 kJ/mol

WSe2 + Hg: no products of lower energy found

SrTe + Li: no products of lower energy found

---

PmBr3 + ZrBr4: no products of lower energy found
InF3 + CeF3: no products of lower energy found
Ga2Se3 + IrSe2: no products of lower energy found
BaTe + Sc2Te3 = BaSc2Te4   -0.25 ± 0.2 eV
ZrBr4 + ThBr4: no products of lower energy found
BI3 + Ho = B + HoI3   -5.61 ± 0.1 eV
AsF5 + CoF2: no products of lower energy found
3 UCl6 + 2 Re = 2 ReCl3 + 3 UCl4   -4.19 ± 0.5 eV
3 Np2O5 + 10 Ce = 6 Np + 5 Ce2O3   -26.16 ± 0.6 eV
BaO + SrO: no products of lower energy found

---

PmBr3 + HfBr4: no products of lower energy found

AsF5 + PbF4: no products of lower energy found

PtSe2 + Y2Se3: no products of lower energy found

ZrO2 + Cr2O3: no products of lower energy found

---

9 PmBr3 + 4 Nd ⟶ Nd4Br9 + 9 PmBr2   −696 ± 80 kJ/mol
3 TaCl5 + 5 Er ⟶ 3 Ta + 5 ErCl3   −2230 ± 40 kJ/mol
SmI3 + InI3: no products of lower energy found
NbCl5 + AlCl3: no products of lower energy found

---

PmBr3 + Ac → Pm + AcBr3   -30 ± 2 kcal/mol
2 Gd2O3 + Sb2O5 → Gd3SbO7 + GdSbO4   -76 ± 7 kcal/mol
La2O3 + In: no products of lower energy found
CaSe + MnSe: no products of lower energy found
2 BiBr3 + 3 Ni → 2 Bi + 3 NiBr2   -23 ± 5 kcal/mol
AsCl3 + ScCl3: no products of lower energy found
PbTe + Li2Te: no products of lower energy found
SiF4 + PF5: no products of lower energy found